Relaxed crystal structure (computed, machine-learned potential, ±3 kJ/mol per atom)

### BaBPF10
Space group P-62m (No. 189), 39 atoms in the conventional cell
Cell: a = 10.322 Å, c = 6.145 Å
Ba ×1 at 0.0000 0.0000 0.0000; neighbours 9 F at 2.62–2.93 Å
Ba ×2 at 0.6667 0.3333 0.5000; neighbours 9 F at 2.58–2.74 Å
B ×3 at 0.7525 0.0000 0.5000; neighbours 4 F at 1.39 Å
P ×3 at 0.4391 0.0000 0.0000; neighbours 6 F at 1.58–1.61 Å
F ×3 at 0.5919 0.0000 0.0000; neighbours 1 P at 1.58 Å
F ×3 at 0.2840 0.0000 0.0000; neighbours 1 P at 1.60 Å, 1 Ba at 2.93 Å
F ×12 at 0.5016 0.1277 0.1854; neighbours 1 P at 1.61 Å, 1 Ba at 2.74 Å
F ×6 at 0.8294 0.0000 0.3148; neighbours 1 B at 1.39 Å, 1 Ba at 2.62 Å
F ×6 at 0.3894 0.2626 0.5000; neighbours 1 B at 1.39 Å, 1 Ba at 2.58 Å
Volume 189.0 Å³ per formula unit, formation energy -4168 kJ/mol

* * *

Relaxed crystal structure (±0.03 eV/atom)

### Ba2MgFe2B2P4O18
Space group P1 (No. 1), 29 atoms in the conventional cell
Cell: a = 5.283 Å, b = 8.123 Å, c = 8.167 Å, α = 89.58 °, β = 87.78 °, γ = 80.38 °
Ba ×1 at 0.7410 0.1037 0.3039; neighbours 11 O at 2.74–3.64 Å
Ba ×1 at 0.2959 0.8637 0.6790; neighbours 11 O at 2.69–3.61 Å
Mg ×1 at 0.7567 0.1818 0.7813; neighbours 6 O at 1.97–2.23 Å
Fe ×1 at 0.2776 0.7864 0.1989; neighbours 6 O at 1.98–2.28 Å
Fe ×1 at 0.5173 0.4849 0.9890; neighbours 4 O at 1.91–2.10 Å
B ×1 at 0.1321 0.4392 0.2512; neighbours 4 O at 1.40–1.52 Å
B ×1 at 0.9042 0.5281 0.7334; neighbours 4 O at 1.39–1.52 Å
P ×1 at 0.2221 0.2817 0.5590; neighbours 4 O at 1.52–1.56 Å
P ×1 at 0.8154 0.6869 0.4269; neighbours 4 O at 1.52–1.55 Å
P ×1 at 0.2362 0.1724 0.0462; neighbours 4 O at 1.50–1.57 Å
P ×1 at 0.7958 0.7980 0.9316; neighbours 4 O at 1.50–1.57 Å
O ×1 at 0.4710 0.1775 0.6124; neighbours 1 P at 1.52 Å, 1 Mg at 2.09 Å, 2 Ba at 2.86–2.89 Å
O ×1 at 0.5690 0.7946 0.3745; neighbours 1 P at 1.52 Å, 1 Fe at 2.15 Å, 2 Ba at 2.84–2.86 Å
O ×1 at 0.0332 0.7889 0.4215; neighbours 1 P at 1.52 Å, 1 Fe at 2.19 Å, 2 Ba at 2.69–2.93 Å
O ×1 at 0.0057 0.1785 0.5673; neighbours 1 P at 1.53 Å, 1 Mg at 2.14 Å, 2 Ba at 2.74–2.91 Å
O ×1 at 0.1526 0.4448 0.6586; neighbours 1 B at 1.48 Å, 1 P at 1.54 Å, 1 Ba at 3.61 Å
O ×1 at 0.8852 0.5252 0.3244; neighbours 1 B at 1.48 Å, 1 P at 1.55 Å, 1 Ba at 3.64 Å
O ×1 at 0.2814 0.3317 0.3791; neighbours 1 B at 1.52 Å, 1 P at 1.56 Å, 1 Ba at 2.85 Å
O ×1 at 0.7530 0.6338 0.6049; neighbours 1 B at 1.52 Å, 1 P at 1.55 Å, 1 Ba at 2.84 Å
O ×1 at 0.1066 0.1207 0.8998; neighbours 1 P at 1.50 Å, 1 Mg at 2.10 Å, 1 Ba at 2.80 Å
O ×1 at 0.9130 0.8508 0.0829; neighbours 1 P at 1.50 Å, 1 Fe at 2.16 Å, 1 Ba at 2.76 Å
O ×1 at 0.4950 0.2301 0.0027; neighbours 1 P at 1.55 Å, 1 Fe at 2.10 Å, 1 Mg at 2.23 Å, 1 Ba at 2.93 Å
O ×1 at 0.5363 0.7380 0.9682; neighbours 1 P at 1.55 Å, 2 Fe at 2.08–2.28 Å, 1 Ba at 2.83 Å
O ×1 at 0.2851 0.0361 0.1780; neighbours 1 P at 1.54 Å, 1 Fe at 2.04 Å, 2 Ba at 2.79–2.98 Å
O ×1 at 0.7525 0.9340 0.8002; neighbours 1 P at 1.53 Å, 1 Mg at 2.02 Å, 2 Ba at 2.79–2.96 Å
O ×1 at 0.0491 0.3202 0.1326; neighbours 1 B at 1.50 Å, 1 P at 1.57 Å, 1 Ba at 2.91 Å
O ×1 at 0.9880 0.6495 0.8502; neighbours 1 B at 1.51 Å, 1 P at 1.57 Å, 1 Ba at 2.89 Å
O ×1 at 0.2902 0.5425 0.1777; neighbours 1 B at 1.40 Å, 2 Fe at 1.93–1.98 Å
O ×1 at 0.7513 0.4232 0.8066; neighbours 1 B at 1.39 Å, 1 Fe at 1.91 Å, 1 Mg at 1.97 Å
Volume 345.3 Å³ per formula unit, formation energy −2.763 eV/atom